Crystal structure (computed, ±0.7 kcal/mol per atom)

Na3LiMo2O14
Space group P1 (No. 1), 40 atoms in the conventional cell
Cell: a = 8.326 Å, b = 8.664 Å, c = 10.270 Å, α = 113.62 °, β = 92.14 °, γ = 117.29 °
Na ×1 at 0.5858 0.0511 0.6229; neighbours 6 O at 2.26–2.97 Å
Na ×1 at 0.5608 0.5872 0.1144; neighbours 7 O at 2.34–2.84 Å
Na ×1 at 0.0678 0.1452 0.4494; neighbours 7 O at 2.34–2.91 Å
Na ×1 at 0.2718 0.0278 0.0666; neighbours 6 O at 2.31–2.61 Å
Na ×1 at 0.8211 0.5766 0.6050; neighbours 6 O at 2.27–2.72 Å
Na ×1 at 0.0357 0.2956 0.1017; neighbours 6 O at 2.28–2.68 Å
Li ×1 at 0.4796 0.4700 0.7117; neighbours 4 O at 1.86–2.08 Å
Li ×1 at 0.2472 0.7376 0.2193; neighbours 4 O at 1.86–2.09 Å
Mo ×1 at 0.2150 0.1120 0.7764; neighbours 4 O at 1.75–1.80 Å
Mo ×1 at 0.6682 0.0860 0.2937; neighbours 4 O at 1.74–1.80 Å
Mo ×1 at 0.4249 0.4796 0.3737; neighbours 5 O at 1.73–2.06 Å
Mo ×1 at 0.9360 0.5146 0.9026; neighbours 5 O at 1.72–2.04 Å
O ×1 at 0.2668 0.2634 0.9714; neighbours 1 Mo at 1.80 Å, 3 Na at 2.44–2.61 Å
O ×1 at 0.6914 0.2324 0.4847; neighbours 1 Mo at 1.80 Å, 2 Na at 2.36–2.42 Å
O ×1 at 0.2542 0.2468 0.6766; neighbours 1 Mo at 1.78 Å, 1 Li at 1.86 Å, 1 Na at 2.34 Å
O ×1 at 0.4266 0.9480 0.1962; neighbours 1 Mo at 1.78 Å, 1 Li at 1.87 Å, 1 Na at 2.31 Å
O ×1 at 0.9833 0.9099 0.7066; neighbours 1 Mo at 1.76 Å, 1 Na at 2.27 Å
O ×1 at 0.8026 0.2323 0.2178; neighbours 1 Mo at 1.74 Å, 1 Na at 2.28 Å
O ×1 at 0.3663 0.0201 0.7497; neighbours 1 Mo at 1.75 Å, 1 Na at 2.26 Å
O ×1 at 0.7484 0.9259 0.2820; neighbours 1 Mo at 1.76 Å, 2 Na at 2.36–2.46 Å
O ×1 at 0.3961 0.7070 0.4333; neighbours 1 O at 1.51 Å, 1 Mo at 1.95 Å, 1 Na at 2.44 Å
O ×1 at 0.7590 0.6148 0.9587; neighbours 1 O at 1.48 Å, 1 Mo at 2.02 Å, 1 Na at 2.34 Å
O ×1 at 0.5995 0.4820 0.2869; neighbours 1 Mo at 1.73 Å, 1 Na at 2.36 Å
O ×1 at 0.8848 0.2787 0.7819; neighbours 1 Mo at 1.74 Å, 1 Na at 2.32 Å
O ×1 at 0.2204 0.2446 0.2845; neighbours 1 Mo at 1.76 Å, 3 Na at 2.36–2.68 Å
O ×1 at 0.1176 0.6859 0.8704; neighbours 1 Mo at 1.72 Å, 1 Na at 2.45 Å
O ×1 at 0.5080 0.5208 0.5519; neighbours 1 Mo at 1.76 Å, 1 Li at 1.86 Å, 1 Na at 2.42 Å
O ×1 at 0.0165 0.5493 0.0802; neighbours 1 Mo at 1.77 Å, 1 Li at 1.86 Å, 1 Na at 2.37 Å
O ×1 at 0.4722 0.6818 0.8975; neighbours 1 O at 1.27 Å, 1 Li at 2.08 Å, 1 Na at 2.84 Å
O ×1 at 0.1168 0.8683 0.3547; neighbours 1 O at 1.28 Å, 1 Li at 2.09 Å, 1 Na at 2.43 Å
O ×1 at 0.5411 0.8575 0.9178; neighbours 2 O at 1.25–1.27 Å
O ×1 at 0.9947 0.7612 0.4010; neighbours 2 O at 1.25–1.28 Å, 1 Na at 2.91 Å
O ×1 at 0.6256 0.8987 0.8275; neighbours 1 O at 1.25 Å, 1 Na at 2.97 Å
O ×1 at 0.0024 0.6185 0.3959; neighbours 1 O at 1.25 Å, 1 Na at 2.72 Å
O ×1 at 0.8320 0.9833 0.5581; neighbours 2 Na at 2.43–2.44 Å
O ×1 at 0.5527 0.2307 0.0089; neighbours 2 Na at 2.47–2.80 Å
O ×1 at 0.7036 0.4852 0.7971; neighbours 1 O at 1.48 Å, 1 Li at 1.96 Å, 1 Mo at 2.04 Å, 1 Na at 2.48 Å
O ×1 at 0.3377 0.5961 0.2666; neighbours 1 O at 1.51 Å, 1 Li at 1.90 Å, 1 Mo at 2.06 Å, 2 Na at 2.47 Å
O ×1 at 0.0073 0.4128 0.5434; neighbours 2 Na at 2.42–2.49 Å
O ×1 at 0.9378 0.9293 0.0089; neighbours 2 Na at 2.47–2.61 Å
Volume 290.3 Å³ per formula unit, formation energy -522 kcal/mol